EuGa2Ge4 polymorphs (calculated, machine-learned potential, ±7 meV/atom)

A) Cmcm, 152.1 Å³ per formula unit, energy above the lowest 20 meV/atom
   Eu: 10 Ge at 3.34–3.53 Å, 6 Ga at 3.36–3.87 Å, 2 Eu at 4.16 Å
   Ga: 2 Ga at 2.42 Å, 2 Ge at 2.48–2.51 Å, 3 Eu at 3.36–3.87 Å
   Ge: 3 Ge at 2.51 Å, 1 Ga at 2.51 Å, 2 Eu at 3.48 Å
   Ge: 3 Ge at 2.45–2.51 Å, 1 Ga at 2.48 Å, 3 Eu at 3.34–3.53 Å
B) Cmcm, 153.1 Å³ per formula unit, energy above the lowest 19 meV/atom
   Eu: 10 Ge at 3.33–3.42 Å, 6 Ga at 3.66–3.99 Å, 2 Eu at 4.16 Å
   Ga: 3 Ge at 2.45–2.50 Å, 1 Ga at 2.48 Å, 3 Eu at 3.66–3.99 Å
   Ge: 1 Ga at 2.50 Å, 3 Ge at 2.52 Å, 2 Eu at 3.33 Å
   Ge: 2 Ga at 2.45 Å, 2 Ge at 2.48–2.52 Å, 3 Eu at 3.39–3.42 Å
C) Cmcm, 152.9 Å³ per formula unit, energy above the lowest 0 meV/atom
   Eu: 6 Ga at 3.32–3.44 Å, 8 Ge at 3.36–3.61 Å, 2 Eu at 4.13 Å
   Ga: 3 Ge at 2.47–2.51 Å, 1 Ga at 2.47 Å, 3 Eu at 3.32–3.44 Å
   Ge: 3 Ge at 2.48–2.51 Å, 1 Ga at 2.51 Å, 2 Eu at 3.36 Å
   Ge: 2 Ga at 2.47 Å, 2 Ge at 2.48 Å, 2 Eu at 3.61 Å

* * *

EuI2 polymorphs (±1.9 kJ/mol)

A) P2_1/c, 120.3 Å³ per formula unit, relative energy 1.9 kJ/mol; a = 7.596 Å, b = 8.177 Å, c = 7.834 Å, β = 98.6 °
   Eu (0.287, 0.054, 0.192): 7 I at 3.24–3.37 Å
   I (0.577, 0.229, 0.505): 4 Eu at 3.32–3.37 Å
   I (0.098, 0.107, 0.783): 3 Eu at 3.24–3.34 Å
B) Pnma, 122.6 Å³ per formula unit, relative energy 0.0 kJ/mol; a = 12.158 Å, b = 4.848 Å, c = 8.318 Å
   Eu (0.328, 0.750, 0.371): 7 I at 3.26–3.39 Å
   I (0.393, 0.250, 0.627): 4 Eu at 3.33–3.39 Å
   I (0.381, 0.250, 0.120): 3 Eu at 3.26–3.28 Å
C) Pbca, 119.5 Å³ per formula unit, relative energy 2.0 kJ/mol; a = 7.798 Å, b = 15.042 Å, c = 8.147 Å
   Eu (0.224, 0.891, 0.448): 7 I at 3.24–3.37 Å
   I (0.662, 0.298, 0.396): 3 Eu at 3.24–3.34 Å
   I (0.994, 0.036, 0.231): 4 Eu at 3.31–3.37 Å

* * *

EuInO3 polymorphs (±7 meV/atom)

a) Pnma, 65.3 Å³ per formula unit, energy above the lowest 23 meV/atom
   Eu: 8 O at 2.27–2.91 Å
   In: 6 O at 2.14–2.17 Å
   O: 2 In at 2.14–2.15 Å, 3 Eu at 2.29–2.91 Å
   O: 2 In at 2.17 Å, 2 Eu at 2.27–2.35 Å
b) Amm2, 83.5 Å³ per formula unit, energy above the lowest 130 meV/atom
   Eu: 6 O at 2.29–2.37 Å
   In: 5 O at 2.02–2.17 Å
   O: 2 In at 2.14 Å, 2 Eu at 2.30 Å
   O: 1 In at 2.02 Å, 2 Eu at 2.29 Å
   O: 2 In at 2.17 Å, 2 Eu at 2.37 Å
c) P6_3cm, 71.4 Å³ per formula unit, energy above the lowest 0 meV/atom
   Eu: 7 O at 2.34–2.61 Å
   Eu: 7 O at 2.31–2.49 Å
   In: 5 O at 2.08–2.14 Å
   O: 1 In at 2.09 Å, 3 Eu at 2.31–2.34 Å
   O: 1 In at 2.08 Å, 3 Eu at 2.35–2.40 Å
   O: 3 In at 2.14 Å, 1 Eu at 2.49 Å
   O: 3 In at 2.13 Å, 1 Eu at 2.61 Å